# Crystal structures (calculated, ±5 kJ/mol per atom)

### Ba14Cu20Y7O42
Space group P1 (No. 1), 83 atoms in the conventional cell
Cell: a = 8.567 Å, b = 12.108 Å, c = 12.427 Å, α = 95.60 °, β = 106.01 °, γ = 98.09 °
Ba: neighbours 8 O at 2.70–2.93 Å
Y: neighbours 8 O at 2.29–2.46 Å
Cu: neighbours 2 to 5 O at 1.78–2.47 Å
O: neighbours 1 to 2 Cu at 1.78–2.47 Å, 0 to 2 Y at 2.29–2.46 Å, 2 to 4 Ba at 2.70–2.93 Å
Volume 1214.1 Å³ per formula unit, formation energy -17760 kJ/mol

### CuI2
Space group C2 (No. 5), 6 atoms in the conventional cell
Cell: a = 5.272 Å, b = 6.585 Å, c = 5.544 Å, β = 104.43 °
Cu ×2 at 0.5000 0.5305 0.5000; neighbours 4 I at 2.56–2.59 Å
I ×4 at 0.7513 0.2347 0.7612; neighbours 2 Cu at 2.56–2.59 Å, 1 I at 3.23 Å
Volume 93.2 Å³ per formula unit, formation energy -44 kJ/mol

### ScHfRh2
Space group I4/mmm (No. 139), 8 atoms in the conventional cell
Cell: a = 4.564 Å, c = 6.419 Å
Hf ×2 at 0.0000 0.0000 0.5000; neighbours 8 Rh at 2.79 Å, 6 Sc at 3.21–3.23 Å
Sc ×2 at 0.5000 0.5000 0.5000; neighbours 8 Rh at 2.79 Å, 6 Hf at 3.21–3.23 Å
Rh ×4 at 0.5000 0.0000 0.7500; neighbours 4 Sc at 2.79 Å, 4 Hf at 2.79 Å, 6 Rh at 3.21–3.23 Å
Volume 66.9 Å³ per formula unit, formation energy -375 kJ/mol